# Relaxed crystal structures (computed, ±0.03 eV per atom)

### K4Re6Se8O11
Space group P1 (No. 1), 29 atoms in the conventional cell
Cell: a = 8.201 Å, b = 8.492 Å, c = 9.282 Å, α = 87.85 °, β = 76.64 °, γ = 64.13 °
K ×1 at 0.7672 0.5804 0.6785; neighbours 5 O at 2.53–2.97 Å, 3 Se at 3.47–4.06 Å
K ×1 at 0.2440 0.4073 0.3033; neighbours 6 O at 2.57–3.31 Å, 4 Se at 3.39–4.18 Å
K ×1 at 0.6281 0.1049 0.5763; neighbours 5 O at 2.60–3.38 Å, 3 Se at 3.35–3.51 Å
K ×1 at 0.3548 0.9752 0.4254; neighbours 6 O at 2.68–2.95 Å, 3 Se at 3.17–3.78 Å
Re ×1 at 0.1764 0.7321 0.0276; neighbours 1 O at 1.73 Å, 3 Se at 2.50–2.54 Å, 2 Re at 2.67–2.75 Å
Re ×1 at 0.8433 0.2385 0.9647; neighbours 1 O at 1.72 Å, 3 Se at 2.47–2.55 Å, 2 Re at 2.62 Å
Re ×1 at 0.2283 0.9641 0.8439; neighbours 1 O at 1.77 Å, 3 Se at 2.48–2.55 Å, 3 Re at 2.65–2.79 Å
Re ×1 at 0.7931 0.0057 0.1388; neighbours 1 O at 1.78 Å, 3 Se at 2.49–2.52 Å, 2 Re at 2.61 Å
Re ×1 at 0.0660 0.0849 0.1418; neighbours 1 O at 1.78 Å, 3 Se at 2.49–2.53 Å, 3 Re at 2.61–2.79 Å
Re ×1 at 0.9550 0.8809 0.8310; neighbours 1 O at 1.82 Å, 3 Se at 2.53–2.58 Å, 2 Re at 2.65–2.75 Å
Se ×1 at 0.3939 0.8568 0.0541; neighbours 3 Re at 2.49–2.55 Å, 2 K at 3.53–4.06 Å
Se ×1 at 0.6218 0.1227 0.9374; neighbours 3 Re at 2.47–2.58 Å, 2 K at 3.35–4.02 Å
Se ×1 at 0.8804 0.7038 0.0413; neighbours 3 Re at 2.49–2.55 Å, 2 K at 3.98–4.18 Å
Se ×1 at 0.1428 0.2660 0.9386; neighbours 3 Re at 2.48–2.53 Å, 1 K at 4.01 Å
Se ×1 at 0.0198 0.8489 0.2966; neighbours 3 Re at 2.52–2.54 Å, 3 K at 3.39–3.78 Å
Se ×1 at 0.9953 0.1288 0.6932; neighbours 3 Re at 2.51–2.55 Å, 3 K at 3.17–3.51 Å
Se ×1 at 0.2570 0.5967 0.6721; neighbours 2 O at 1.78 Å
Se ×1 at 0.5971 0.5115 0.3945; neighbours 3 O at 1.64–1.99 Å
O ×1 at 0.6626 0.6689 0.3895; neighbours 1 Se at 1.64 Å, 2 K at 2.68–2.97 Å
O ×1 at 0.2852 0.3027 0.5616; neighbours 1 O at 1.48 Å, 3 K at 2.57–2.86 Å
O ×1 at 0.3382 0.5209 0.9605; neighbours 1 Re at 1.73 Å, 1 K at 3.31 Å
O ×1 at 0.6915 0.4455 0.0465; neighbours 1 Re at 1.72 Å
O ×1 at 0.6662 0.3928 0.5311; neighbours 1 Se at 1.64 Å, 2 K at 2.60–2.63 Å
O ×1 at 0.3284 0.6531 0.4898; neighbours 2 Se at 1.78–1.99 Å, 2 K at 2.87–3.15 Å
O ×1 at 0.4278 0.8368 0.7036; neighbours 1 Re at 1.77 Å, 3 K at 2.64–3.38 Å
O ×1 at 0.5924 0.1227 0.2841; neighbours 1 Re at 1.78 Å, 3 K at 2.79–2.81 Å
O ×1 at 0.0557 0.2196 0.2898; neighbours 1 Re at 1.78 Å, 2 K at 2.68–2.95 Å
O ×1 at 0.8486 0.8331 0.6980; neighbours 1 Re at 1.82 Å, 2 K at 2.53–2.64 Å
O ×1 at 0.1399 0.4771 0.6273; neighbours 1 O at 1.48 Å, 1 Se at 1.79 Å, 2 K at 2.71–2.94 Å
Volume 564.4 Å³ per formula unit, formation energy -24.63 eV per formula unit

---

### K2Rh2O5
Space group P4/mmm (No. 123), 9 atoms in the conventional cell
Cell: a = 3.836 Å, c = 8.389 Å
K ×1 at 0.0000 0.0000 0.0000; neighbours 8 O at 2.72 Å
K ×1 at 0.0000 0.0000 0.5000; neighbours 12 O at 2.71–2.97 Å
Rh ×2 at 0.5000 0.5000 0.2629; neighbours 5 O at 1.94–1.99 Å
O ×4 at 0.5000 0.0000 0.2295; neighbours 2 Rh at 1.94 Å, 4 K at 2.72–2.97 Å
O ×1 at 0.5000 0.5000 0.5000; neighbours 2 Rh at 1.99 Å, 4 K at 2.71 Å
Volume 123.4 Å³ per formula unit, formation energy -7.83 eV per formula unit

---

### KRhO3
Space group Cm (No. 8), 10 atoms in the conventional cell
Cell: a = 5.565 Å, b = 5.517 Å, c = 3.889 Å, β = 90.34 °
K ×2 at 0.0032 0.0000 0.9987; neighbours 12 O at 2.70–2.86 Å
Rh ×2 at 0.5194 0.0000 0.4898; neighbours 6 O at 1.89–2.04 Å
O ×2 at 0.4885 0.0000 0.9993; neighbours 2 Rh at 1.91–1.99 Å, 4 K at 2.70–2.86 Å
O ×4 at 0.2450 0.2437 0.5062; neighbours 2 Rh at 1.89–2.04 Å, 4 K at 2.71–2.83 Å
Volume 59.7 Å³ per formula unit, formation energy -4.09 eV per formula unit

---

### KRuO3
Space group Pm-3m (No. 221), 5 atoms in the conventional cell
Cell: a = 3.862 Å
K ×1 at 0.0000 0.0000 0.0000; neighbours 12 O at 2.73 Å
Ru ×1 at 0.5000 0.5000 0.5000; neighbours 6 O at 1.93 Å
O ×3 at 0.5000 0.5000 0.0000; neighbours 2 Ru at 1.93 Å, 4 K at 2.73 Å
Volume 57.6 Å³ per formula unit, formation energy -6.04 eV per formula unit

---

### KRu4O8
Space group I4/m (No. 87), 26 atoms in the conventional cell
Cell: a = 9.803 Å, c = 3.120 Å
K ×2 at 0.0000 0.0000 0.5000; neighbours 12 O at 2.88–3.38 Å
Ru ×8 at 0.6675 0.1494 0.5000; neighbours 6 O at 1.91–2.04 Å
O ×8 at 0.4543 0.8419 0.0000; neighbours 3 Ru at 1.91–1.97 Å, 1 K at 3.38 Å
O ×8 at 0.3521 0.3018 0.5000; neighbours 3 Ru at 2.01–2.04 Å, 2 K at 2.88 Å
Volume 149.9 Å³ per formula unit, formation energy -14.94 eV per formula unit

---

### K2RuO4
Space group P2_1/c (No. 14), 28 atoms in the conventional cell
Cell: a = 6.124 Å, b = 7.693 Å, c = 11.678 Å, β = 116.32 °
K ×4 at 0.9895 0.9988 0.2070; neighbours 8 O at 2.70–2.97 Å
K ×4 at 0.2857 0.8457 0.5675; neighbours 8 O at 2.60–3.35 Å
Ru ×4 at 0.6485 0.7856 0.9179; neighbours 4 O at 1.76–1.79 Å
O ×4 at 0.1693 0.1812 0.6457; neighbours 1 Ru at 1.78 Å, 4 K at 2.70–2.93 Å
O ×4 at 0.3361 0.7539 0.3186; neighbours 1 Ru at 1.77 Å, 4 K at 2.70–3.14 Å
O ×4 at 0.2793 0.5079 0.5611; neighbours 1 Ru at 1.76 Å, 3 K at 2.60–2.96 Å
O ×4 at 0.7406 0.8210 0.5680; neighbours 1 Ru at 1.79 Å, 5 K at 2.78–3.35 Å
Volume 123.3 Å³ per formula unit, formation energy -9.52 eV per formula unit